Relaxed crystal structures (computed, machine-learned potential, ±5 kJ/mol per atom)

### Ba3LuIr2O9
Space group P6_3/mmc (No. 194), 30 atoms in the conventional cell
Cell: a = 5.828 Å, c = 14.412 Å
Ba ×4 at 0.3333 0.6667 0.5907; neighbours 12 O at 2.90–3.01 Å
Ba ×2 at 0.0000 0.0000 0.7500; neighbours 12 O at 2.92–2.95 Å
Lu ×2 at 0.0000 0.0000 0.5000; neighbours 6 O at 2.15 Å
Ir ×4 at 0.3333 0.6667 0.1636; neighbours 6 O at 1.95–2.02 Å, 1 Ir at 2.49 Å
O ×12 at 0.3496 0.1748 0.9142; neighbours 1 Ir at 1.95 Å, 1 Lu at 2.15 Å, 4 Ba at 2.92–3.01 Å
O ×6 at 0.5085 0.0170 0.7500; neighbours 2 Ir at 2.02 Å, 4 Ba at 2.90–2.92 Å
Volume 211.9 Å³ per formula unit, formation energy −3458 kJ/mol
Same arrangement of atoms: Ba3CoRu2O9, Ba3DyRu2O9, Ba3PrRu2O9, Ba3ZnIr2O9

### CsNpMoO7
Space group Pnna (No. 52), 40 atoms in the conventional cell
Cell: a = 9.218 Å, b = 7.924 Å, c = 10.406 Å
Cs ×4 at 0.2500 0.0000 0.4338; neighbours 12 O at 3.00–3.85 Å
Np ×4 at 0.9289 0.2500 0.2500; neighbours 7 O at 1.79–2.46 Å
Mo ×4 at 0.2500 0.5000 0.4509; neighbours 4 O at 1.76–1.77 Å
O ×8 at 0.9452 0.0578 0.3394; neighbours 1 Np at 1.79 Å, 2 Cs at 3.00 Å
O ×8 at 0.1508 0.3592 0.3515; neighbours 1 Mo at 1.77 Å, 1 Np at 2.46 Å, 2 Cs at 3.11–3.30 Å
O ×8 at 0.1313 0.6209 0.5458; neighbours 1 Mo at 1.76 Å, 1 Np at 2.42 Å, 1 Cs at 3.40 Å
O ×4 at 0.7268 0.2500 0.2500; neighbours 1 Np at 1.86 Å, 2 Cs at 3.85 Å
Volume 190.0 Å³ per formula unit, formation energy −2223 kJ/mol

### CdHg3
Space group C2/m (No. 12), 8 atoms in the conventional cell
Cell: a = 9.395 Å, b = 3.950 Å, c = 4.866 Å, β = 101.12 °
Cd ×2 at 0.0000 0.0000 0.5000; neighbours 10 Hg at 2.84–3.13 Å
Hg ×4 at 0.2517 0.0000 0.2566; neighbours 3 Cd at 2.84–3.11 Å, 7 Hg at 2.85–3.18 Å
Hg ×2 at 0.5000 0.0000 0.0000; neighbours 6 Hg at 2.85–3.15 Å, 4 Cd at 3.13 Å
Volume 88.6 Å³ per formula unit, formation energy −9 kJ/mol

### CsCdCl3
Space group Pm-3m (No. 221), 5 atoms in the conventional cell
Cell: a = 5.192 Å
Cs ×1 at 0.0000 0.0000 0.0000; neighbours 12 Cl at 3.67 Å
Cd ×1 at 0.5000 0.5000 0.5000; neighbours 6 Cl at 2.60 Å
Cl ×3 at 0.0000 0.5000 0.5000; neighbours 2 Cd at 2.60 Å, 4 Cs at 3.67 Å
Volume 139.9 Å³ per formula unit, formation energy −872 kJ/mol
Same arrangement of atoms: KMgH3, YbGaO3, KCuCl3, CsTbO3

### Fe5O8F2
Space group P-1 (No. 2), 30 atoms in the conventional cell
Cell: a = 4.537 Å, b = 5.455 Å, c = 12.466 Å, α = 79.26 °, β = 89.63 °, γ = 89.38 °
Fe ×2 at 0.5139 0.1029 0.5963; neighbours 5 O at 1.81–1.97 Å, 1 F at 2.10 Å
Fe ×1 at 0.5000 0.5000 0.0000; neighbours 4 O at 1.96 Å, 2 F at 1.96 Å
Fe ×2 at 0.4649 0.3000 0.7916; neighbours 5 O at 1.89–2.06 Å, 1 F at 2.04 Å
Fe ×1 at 0.0000 0.0000 0.0000; neighbours 4 O at 1.84–1.86 Å, 2 F at 1.99 Å
Fe ×2 at 0.0187 0.4200 0.4002; neighbours 5 O at 1.77–2.02 Å, 1 F at 1.96 Å
Fe ×2 at 0.9862 0.7870 0.8071; neighbours 5 O at 1.92–2.04 Å, 1 F at 2.06 Å
O ×2 at 0.1941 0.0466 0.8681; neighbours 3 Fe at 1.84–1.98 Å
O ×2 at 0.1956 0.6464 0.4676; neighbours 3 Fe at 1.81–1.97 Å
O ×2 at 0.1994 0.4647 0.2718; neighbours 3 Fe at 1.77–2.06 Å
O ×2 at 0.2095 0.2404 0.0546; neighbours 3 Fe at 1.86–1.97 Å
O ×2 at 0.2888 0.3375 0.6526; neighbours 3 Fe at 1.86–1.94 Å
O ×2 at 0.3145 0.9626 0.2707; neighbours 3 Fe at 1.81–2.04 Å
O ×2 at 0.3060 0.1474 0.4636; neighbours 3 Fe at 1.85–2.02 Å
O ×2 at 0.3020 0.5551 0.8586; neighbours 3 Fe at 1.89–1.96 Å
F ×2 at 0.1922 0.8394 0.6569; neighbours 3 Fe at 1.96–2.10 Å
F ×2 at 0.2856 0.7402 0.0710; neighbours 3 Fe at 1.96–2.04 Å
Volume 151.6 Å³ per formula unit, formation energy −2249 kJ/mol

### Ba3FeUSe6
Space group R-3c (No. 167), 66 atoms in the conventional cell
Cell: a = 12.451 Å, c = 13.944 Å
Ba ×18 at 0.7165 0.6667 0.4167; neighbours 8 Se at 3.27–3.40 Å
U ×6 at 0.0000 0.0000 0.2500; neighbours 6 Se at 2.83 Å
Fe ×6 at 0.0000 0.0000 0.5000; neighbours 6 Se at 2.67 Å
Se ×36 at 0.0282 0.8449 0.3838; neighbours 1 Fe at 2.67 Å, 1 U at 2.83 Å, 4 Ba at 3.27–3.40 Å
Volume 312.0 Å³ per formula unit, formation energy −1964 kJ/mol
Same arrangement of atoms: Sr3YRhO6, Ba3MnUSe6, Ca3ZnMnO6, Ba3SmInS6

### Pr2Al3Ge4
Space group Cmce (No. 64), 36 atoms in the conventional cell
Cell: a = 6.025 Å, b = 14.994 Å, c = 7.875 Å
Pr ×8 at 0.5000 0.8862 0.4174; neighbours 8 Ge at 3.08–3.21 Å, 7 Al at 3.24–3.70 Å, 3 Pr at 3.65–4.00 Å
Al ×4 at 0.5000 0.0000 0.0000; neighbours 6 Ge at 2.58–2.82 Å, 6 Pr at 3.52–3.70 Å
Al ×8 at 0.2500 0.7161 0.2500; neighbours 5 Ge at 2.52–2.85 Å, 2 Al at 3.01 Å, 4 Pr at 3.24–3.39 Å
Ge ×8 at 0.2500 0.5482 0.2500; neighbours 3 Al at 2.52–2.58 Å, 4 Pr at 3.15–3.18 Å
Ge ×8 at 0.5000 0.8139 0.0517; neighbours 5 Al at 2.62–2.85 Å, 4 Pr at 3.08–3.21 Å
Volume 177.8 Å³ per formula unit, formation energy −488 kJ/mol

### Tl2Mo4O13
Space group Pbca (No. 61), 152 atoms in the conventional cell
Cell: a = 7.572 Å, b = 15.329 Å, c = 18.795 Å
Tl ×8 at 0.2241 0.2873 0.4352; neighbours 7 O at 2.80–3.07 Å
Tl ×8 at 0.1096 0.9731 0.9158; neighbours 7 O at 2.64–3.08 Å
Mo ×8 at 0.7983 0.6423 0.8999; neighbours 6 O at 1.72–2.74 Å
Mo ×8 at 0.6070 0.5652 0.3910; neighbours 6 O at 1.72–2.29 Å
Mo ×8 at 0.3302 0.4283 0.2554; neighbours 6 O at 1.74–2.34 Å
Mo ×8 at 0.0756 0.7193 0.2512; neighbours 6 O at 1.70–2.26 Å
O ×8 at 0.0433 0.4473 0.0763; neighbours 2 Mo at 1.88–1.97 Å
O ×8 at 0.6174 0.4240 0.2094; neighbours 2 Mo at 1.74–2.34 Å, 1 Tl at 2.83 Å
O ×8 at 0.5523 0.8456 0.6760; neighbours 1 Mo at 1.70 Å, 1 Tl at 2.64 Å
O ×8 at 0.6703 0.6424 0.3168; neighbours 2 Mo at 1.88 Å
O ×8 at 0.2197 0.9752 0.1662; neighbours 3 Mo at 1.86–2.27 Å, 1 Tl at 3.04 Å
O ×8 at 0.8767 0.1299 0.9578; neighbours 1 Mo at 1.72 Å, 3 Tl at 2.86–3.08 Å
O ×8 at 0.7702 0.9140 0.9522; neighbours 1 Mo at 1.72 Å, 2 Tl at 2.81–2.87 Å
O ×8 at 0.4257 0.8801 0.9233; neighbours 1 Mo at 1.72 Å, 2 Tl at 2.79–2.81 Å
O ×8 at 0.4221 0.9867 0.8042; neighbours 2 Mo at 1.74–2.29 Å
O ×8 at 0.4312 0.3313 0.3058; neighbours 3 Mo at 1.92–2.74 Å, 1 Tl at 2.97 Å
O ×8 at 0.5931 0.2320 0.9329; neighbours 1 Mo at 1.72 Å, 2 Tl at 2.80 Å
O ×8 at 0.6892 0.6819 0.8151; neighbours 3 Mo at 1.89–2.15 Å
O ×8 at 0.8631 0.7269 0.2165; neighbours 2 Mo at 1.74–2.26 Å, 1 Tl at 3.07 Å
Volume 272.7 Å³ per formula unit, formation energy −3374 kJ/mol

* * *

Relaxed crystal structures (±1.2 kcal/mol per atom)

### YNiSb
Space group F-43m (No. 216), 12 atoms in the conventional cell
Cell: a = 6.291 Å
Y ×4 at 0.7500 0.2500 0.2500; neighbours 4 Ni at 2.72 Å, 6 Sb at 3.15 Å, 12 Y at 4.45 Å
Ni ×4 at 0.5000 0.5000 0.5000; neighbours 4 Sb at 2.72 Å, 4 Y at 2.72 Å
Sb ×4 at 0.7500 0.2500 0.7500; neighbours 4 Ni at 2.72 Å, 6 Y at 3.15 Å
Volume 62.2 Å³ per formula unit, formation energy −71 kcal/mol

### Cr3Co2
Space group Cmm2 (No. 35), 60 atoms in the conventional cell
Cell: a = 12.292 Å, b = 12.320 Å, c = 4.508 Å
Cr ×4 at 0.0000 0.6043 0.5037; neighbours 8 Cr at 2.40–2.90 Å, 7 Co at 2.59–2.83 Å
Cr ×4 at 0.8956 0.0000 0.9947; neighbours 7 Cr at 2.39–2.86 Å, 8 Co at 2.59–2.84 Å
Cr ×8 at 0.1671 0.7058 0.5022; neighbours 9 Cr at 2.31–2.83 Å, 5 Co at 2.43–2.70 Å
Cr ×8 at 0.7979 0.8320 0.9970; neighbours 9 Cr at 2.34–2.83 Å, 5 Co at 2.45–2.73 Å
Cr ×4 at 0.6831 0.0000 0.2529; neighbours 9 Cr at 2.23–2.86 Å, 5 Co at 2.51–2.55 Å
Cr ×4 at 0.0000 0.1800 0.2482; neighbours 7 Co at 2.25–2.52 Å, 7 Cr at 2.73–2.90 Å
Cr ×4 at 0.3190 0.0000 0.7479; neighbours 9 Cr at 2.23–2.86 Å, 5 Co at 2.51–2.54 Å
Co ×8 at 0.8373 0.0968 0.5019; neighbours 3 Co at 2.33–2.53 Å, 9 Cr at 2.43–2.68 Å
Co ×8 at 0.9037 0.6636 0.0003; neighbours 3 Co at 2.34–2.49 Å, 9 Cr at 2.45–2.66 Å
Co ×2 at 0.0000 0.0000 0.4961; neighbours 6 Co at 2.33–2.54 Å, 6 Cr at 2.48–2.60 Å
Co ×2 at 0.5000 0.0000 0.0044; neighbours 4 Co at 2.34 Å, 8 Cr at 2.51–2.60 Å
Co ×4 at 0.0000 0.8155 0.7493; neighbours 9 Cr at 2.25–2.84 Å, 5 Co at 2.49–2.54 Å
Volume 56.9 Å³ per formula unit, formation energy 12 kcal/mol

### CaMn2S4
Space group Imma (No. 74), 28 atoms in the conventional cell
Cell: a = 7.240 Å, b = 7.718 Å, c = 10.543 Å
Ca ×4 at 0.0000 0.5000 0.0000; neighbours 6 S at 2.73 Å
Mn ×4 at 0.7500 0.7500 0.2500; neighbours 6 S at 2.41 Å
Mn ×4 at 0.0000 0.0000 0.5000; neighbours 6 S at 2.58 Å
S ×8 at 0.5000 0.0427 0.7570; neighbours 3 Mn at 2.42–2.58 Å, 1 Ca at 2.73 Å
S ×8 at 0.2641 0.2500 0.9779; neighbours 3 Mn at 2.41–2.59 Å, 2 Ca at 2.73 Å
Volume 147.3 Å³ per formula unit, formation energy −197 kcal/mol

### BaB2S3O13
Space group Pnma (No. 62), 76 atoms in the conventional cell
Cell: a = 17.124 Å, b = 12.356 Å, c = 4.401 Å
Ba ×4 at 0.7194 0.2500 0.4717; neighbours 10 O at 2.67–2.93 Å
B ×8 at 0.4211 0.1493 0.0658; neighbours 4 O at 1.41–1.50 Å
S ×8 at 0.8526 0.0625 0.9401; neighbours 4 O at 1.42–1.52 Å
S ×4 at 0.5476 0.2500 0.8616; neighbours 4 O at 1.42–1.52 Å
O ×4 at 0.8834 0.2500 0.4668; neighbours 2 B at 1.41 Å, 1 Ba at 2.81 Å
O ×8 at 0.5043 0.1519 0.9827; neighbours 1 B at 1.47 Å, 1 S at 1.52 Å
O ×8 at 0.7871 0.1350 0.9738; neighbours 1 S at 1.44 Å, 2 Ba at 2.86 Å
O ×4 at 0.6252 0.2500 0.9888; neighbours 1 S at 1.44 Å, 2 Ba at 2.67–2.79 Å
O ×4 at 0.5489 0.2500 0.5386; neighbours 1 S at 1.42 Å, 1 Ba at 2.93 Å
O ×8 at 0.8371 0.9527 0.0174; neighbours 1 S at 1.42 Å, 1 Ba at 2.69 Å
O ×8 at 0.8809 0.0632 0.6132; neighbours 1 B at 1.49 Å, 1 S at 1.52 Å
O ×8 at 0.9220 0.1059 0.1156; neighbours 1 B at 1.50 Å, 1 S at 1.52 Å
Volume 232.8 Å³ per formula unit, formation energy −924 kcal/mol

### Tm3TaO7
Space group C222_1 (No. 20), 44 atoms in the conventional cell
Cell: a = 7.398 Å, b = 10.361 Å, c = 7.358 Å
Tm ×8 at 0.7326 0.7674 0.2574; neighbours 7 O at 2.18–2.41 Å
Tm ×4 at 0.9697 0.0000 0.0000; neighbours 8 O at 2.29–2.90 Å
Ta ×4 at 0.5024 0.0000 0.5000; neighbours 6 O at 1.92–2.02 Å
O ×4 at 0.0000 0.5700 0.7500; neighbours 2 Ta at 1.98 Å, 2 Tm at 2.41 Å
O ×4 at 0.0000 0.8612 0.7500; neighbours 4 Tm at 2.18–2.35 Å
O ×8 at 0.6843 0.8710 0.5419; neighbours 1 Ta at 1.92 Å, 3 Tm at 2.22–2.90 Å
O ×4 at 0.0000 0.8708 0.2500; neighbours 4 Tm at 2.25–2.29 Å
O ×8 at 0.2935 0.8765 0.5253; neighbours 1 Ta at 2.02 Å, 3 Tm at 2.23–2.37 Å
Volume 141.0 Å³ per formula unit, formation energy −950 kcal/mol

### Li2ZnTi3O8
Space group P2_13 (No. 198), 56 atoms in the conventional cell
Cell: a = 8.325 Å
Li ×4 at 0.0030 0.4970 0.5030; neighbours 4 O at 1.97 Å
Li ×4 at 0.1241 0.8759 0.3759; neighbours 6 O at 2.09–2.11 Å
Ti ×12 at 0.1197 0.6266 0.1360; neighbours 6 O at 1.85–2.06 Å
Zn ×4 at 0.2469 0.7469 0.7531; neighbours 4 O at 1.96 Å
O ×12 at 0.1082 0.1265 0.3896; neighbours 2 Ti at 1.91–1.99 Å, 1 Zn at 1.96 Å, 1 Li at 2.09 Å
O ×4 at 0.1110 0.6110 0.8890; neighbours 1 Zn at 1.96 Å, 3 Ti at 2.06 Å
O ×12 at 0.1232 0.1431 0.8592; neighbours 2 Ti at 1.85–1.95 Å, 2 Li at 1.97–2.11 Å
O ×4 at 0.1394 0.3606 0.6394; neighbours 1 Li at 1.97 Å, 3 Ti at 2.01 Å
Volume 144.3 Å³ per formula unit, formation energy −946 kcal/mol